# Polymorphs of Tb2Mo3O12 (calculated, ±7 meV/atom)

a) Pba2, 282.7 Å³ per formula unit, relative energy 0 meV/atom; a = 10.288 Å, b = 10.333 Å, c = 10.635 Å
   Tb: 7 O at 2.25–2.41 Å
   Mo: 4 O at 1.75–1.80 Å
   O: 1 Mo at 1.75–1.80 Å, 1 to 2 Tb at 2.25–2.41 Å
b) P-42_1m, 287.3 Å³ per formula unit, relative energy 2 meV/atom; a = 7.366 Å, c = 10.592 Å
   Tb: 7 O at 2.25–2.40 Å
   Mo: 4 O at 1.75–1.80 Å
   O: 1 Mo at 1.75–1.80 Å, 1 to 2 Tb at 2.25–2.40 Å


# Polymorphs of KTbMo2O8 (±1.9 kcal/mol)

a) C2/c, 157.2 Å³ per formula unit, relative energy 0.0 kcal/mol; a = 10.576 Å, b = 10.254 Å, c = 7.703 Å, β = 131.2 °
   K (0.000, 0.195, 0.250): 12 O at 2.73–3.21 Å
   Tb (0.000, 0.769, 0.250): 8 O at 2.27–2.58 Å
   Mo (0.805, 0.497, 0.258): 6 O at 1.74–2.48 Å
   O (0.810, 0.417, 0.064): 2 Mo at 1.74–2.48 Å, 2 K at 2.73 Å
   O (0.268, 0.658, 0.374): 1 Mo at 1.82 Å, 2 Tb at 2.37–2.58 Å, 1 K at 3.19 Å
   O (0.026, 0.608, 0.472): 2 Mo at 1.94–2.10 Å, 1 Tb at 2.27 Å, 1 K at 3.09 Å
   O (0.625, 0.427, 0.192): 1 Mo at 1.77 Å, 1 Tb at 2.31 Å, 2 K at 2.99–3.21 Å
b) Pbcn, 181.9 Å³ per formula unit, relative energy 1.6 kcal/mol; a = 5.082 Å, b = 18.038 Å, c = 7.939 Å
   K (0.000, 0.229, 0.750): 8 O at 2.67–3.33 Å
   Tb (0.000, 0.994, 0.750): 8 O at 2.30–2.50 Å
   Mo (0.020, 0.602, 0.517): 6 O at 1.72–2.73 Å
   O (0.112, 0.690, 0.977): 1 Mo at 1.72 Å, 2 K at 2.67–2.76 Å
   O (0.272, 0.898, 0.839): 1 Mo at 1.76 Å, 1 Tb at 2.33 Å, 1 K at 3.33 Å
   O (0.252, 0.966, 0.504): 2 Mo at 1.85–2.73 Å, 2 Tb at 2.39–2.50 Å
   O (0.241, 0.595, 0.692): 2 Mo at 1.79–2.67 Å, 1 Tb at 2.30 Å, 1 K at 2.79 Å


# Lowest-energy products of mixtures of solids, 0 K

TbN + CrN: no products of lower energy found

ZnCl2 + Ba -> Zn + BaCl2
Formation energies (eV): ZnCl2 -4.353; Ba 0.000; Zn 0.000; BaCl2 -8.966.
ΔE = 1×(0.000) + 1×(-8.966) − 1×(-4.353) − 1×(0.000) ≈ -4.61 ± 0.08 eV

GeBr4 + CdBr2: no products of lower energy found

CoS + 2 Rb -> Co + Rb2S
Formation energies (eV): CoS -0.86; Rb 0.00; Co 0.00; Rb2S -3.64.
ΔE = 1×(0.00) + 1×(-3.64) − 1×(-0.86) − 2×(0.00) = -2.78 ± 0.14 eV

EuSe + Cr2Se3: no products of lower energy found

Cr2Se3 + 3 Sm2Se3 -> 2 Sm3CrSe6
Formation energies (eV): Cr2Se3 -3.62; Sm2Se3 -10.88; Sm3CrSe6 -18.24.
ΔE = 2×(-18.24) − 1×(-3.62) − 3×(-10.88) = -0.22 ± 0.6 eV


TbN + Sr3N2: no products of lower energy found

NaCl + Mn: no products of lower energy found

ZnSe + TiSe2: no products of lower energy found

As2O5 + Y2O3 ⟶ 2 YAsO4
Formation energies (kJ/mol): As2O5 -912.6; Y2O3 -1923.9; YAsO4 -1604.2.
ΔE = 2×(-1604.2) − 1×(-912.6) − 1×(-1923.9) ≈ -372 ± 19 kJ/mol

MnI2 + NaI: no products of lower energy found

CF4 + RuF4: no products of lower energy found

Lu2O3 + Zn: no products of lower energy found

HgO + Dy2O3: no products of lower energy found

Ag2Se + Yb2Se3 ⟶ 2 AgYbSe2
Formation energies (kJ/mol): Ag2Se -41; Yb2Se3 -899; AgYbSe2 -477.
ΔE = 2×(-477) − 1×(-41) − 1×(-899) = -14 ± 20 kJ/mol

PrBr3 + WBr4: no products of lower energy found